Relaxed crystal structure (computed, ±0.05 eV/atom)

NaLi2Tl
Space group Imm2 (No. 44), 8 atoms in the conventional cell
Cell: a = 4.105 Å, b = 4.437 Å, c = 9.458 Å
Na ×2 at 0.0000 0.0000 0.6248; neighbours 8 Li at 3.02–3.21 Å, 4 Tl at 3.17–3.21 Å, 2 Na at 4.11 Å
Li ×2 at 0.5000 0.5000 0.6265; neighbours 4 Na at 3.02 Å, 4 Tl at 3.08–3.29 Å, 2 Li at 3.11 Å
Li ×2 at 0.0000 0.5000 0.3797; neighbours 4 Tl at 3.02 Å, 2 Li at 3.11 Å, 4 Na at 3.17–3.21 Å
Tl ×2 at 0.5000 0.0000 0.3698; neighbours 8 Li at 3.02–3.29 Å, 4 Na at 3.17–3.21 Å
Volume 86.1 Å³ per formula unit, formation energy -0.137 eV/atom